Crystal structures (computed, from a machine-learned potential, ±0.05 eV/atom)

K2MnH8S2O12
Space group C2/c (No. 15), 200 atoms in the conventional cell
Cell: a = 22.151 Å, b = 9.480 Å, c = 12.033 Å, β = 117.79 °
K ×8 at 0.3804 0.0156 0.7989; neighbours 9 O at 2.68–3.27 Å
K ×8 at 0.3711 0.4914 0.7915; neighbours 10 O at 2.74–3.30 Å
Mn ×4 at 0.0000 0.2489 0.7500; neighbours 6 O at 2.11–2.19 Å
Mn ×4 at 0.2500 0.2500 0.5000; neighbours 6 O at 2.16–2.18 Å
H ×8 at 0.3053 0.0084 0.4756; neighbours 1 O at 0.98 Å
H ×8 at 0.3667 0.1099 0.5351; neighbours 1 O at 0.98 Å
H ×8 at 0.3052 0.5028 0.4791; neighbours 1 O at 0.98 Å
H ×8 at 0.3648 0.3949 0.5297; neighbours 1 O at 0.98 Å
H ×8 at 0.4803 0.0383 0.6749; neighbours 1 O at 0.98 Å
H ×8 at 0.4808 0.4615 0.6747; neighbours 1 O at 0.98 Å
H ×8 at 0.3607 0.7286 0.5419; neighbours 1 O at 0.98 Å
H ×8 at 0.3589 0.7582 0.6679; neighbours 1 O at 0.98 Å
S ×8 at 0.0230 0.7532 0.9803; neighbours 4 O at 1.46–1.48 Å
S ×8 at 0.2600 0.2401 0.7965; neighbours 4 O at 1.47 Å
O ×8 at 0.0560 0.6243 0.9637; neighbours 1 S at 1.48 Å, 1 K at 2.86 Å
O ×8 at 0.4410 0.3797 0.5319; neighbours 1 S at 1.48 Å, 1 K at 2.84 Å
O ×8 at 0.2999 0.6604 0.3996; neighbours 1 S at 1.48 Å, 1 K at 2.86 Å
O ×8 at 0.2732 0.9059 0.3432; neighbours 1 S at 1.47 Å, 2 K at 2.77–2.99 Å
O ×8 at 0.0310 0.2493 0.6088; neighbours 1 S at 1.47 Å, 1 Mn at 2.11 Å, 2 K at 3.07–3.11 Å
O ×8 at 0.4515 0.2573 0.8863; neighbours 1 S at 1.46 Å, 2 K at 2.70–2.74 Å
O ×8 at 0.2834 0.2566 0.7000; neighbours 1 S at 1.48 Å, 1 Mn at 2.16 Å, 2 K at 2.82–2.98 Å
O ×8 at 0.1867 0.2700 0.7423; neighbours 1 S at 1.47 Å, 2 K at 2.68–2.88 Å
O ×8 at 0.3250 0.0832 0.5388; neighbours 2 H at 0.98 Å, 1 Mn at 2.18 Å, 1 K at 2.85 Å
O ×8 at 0.3226 0.4197 0.5327; neighbours 2 H at 0.98 Å, 1 Mn at 2.18 Å, 1 K at 2.86 Å
O ×4 at 0.5000 0.9786 0.7500; neighbours 2 H at 0.98 Å, 1 Mn at 2.18 Å, 2 K at 2.99 Å
O ×4 at 0.0000 0.0208 0.7500; neighbours 2 H at 0.98 Å, 1 Mn at 2.16 Å, 2 K at 3.13 Å
O ×8 at 0.3893 0.7540 0.6300; neighbours 2 H at 0.98 Å, 1 Mn at 2.19 Å, 2 K at 3.27–3.30 Å
Volume 279.4 Å³ per formula unit, formation energy −1.603 eV/atom

---

K2MnH4Se2O10
Space group P-1 (No. 2), 19 atoms in the conventional cell
Cell: a = 6.316 Å, b = 6.706 Å, c = 6.983 Å, α = 75.32 °, β = 89.34 °, γ = 62.73 °
K ×2 at 0.3801 0.3564 0.3918; neighbours 8 O at 2.67–3.08 Å
Mn ×1 at 0.0000 0.0000 0.0000; neighbours 4 O at 2.06–2.12 Å
H ×2 at 0.7962 0.0233 0.5998; neighbours 1 O at 0.97 Å
H ×2 at 0.9681 0.8067 0.5458; neighbours 1 O at 0.97 Å
Se ×2 at 0.2913 0.3453 0.9010; neighbours 3 O at 1.64–1.82 Å
O ×2 at 0.1936 0.0648 0.4946; neighbours 2 H at 0.97 Å, 2 K at 2.67–2.79 Å
O ×2 at 0.2338 0.5743 0.7124; neighbours 1 Se at 1.64 Å, 2 K at 2.74–2.89 Å
O ×2 at 0.0633 0.2875 0.8760; neighbours 1 Se at 1.67 Å, 1 Mn at 2.12 Å, 1 K at 2.96 Å
O ×2 at 0.7081 0.1870 0.7846; neighbours 1 O at 1.48 Å, 1 Mn at 2.06 Å, 2 K at 2.78–3.08 Å
O ×2 at 0.5160 0.1176 0.8044; neighbours 1 O at 1.48 Å, 1 Se at 1.82 Å, 1 K at 2.84 Å
Volume 252.4 Å³ per formula unit, formation energy −1.136 eV/atom

---

K2Mn3V2H2O10
Space group C2/m (No. 12), 38 atoms in the conventional cell
Cell: a = 15.108 Å, b = 6.122 Å, c = 5.372 Å, β = 105.24 °
K ×4 at 0.7634 0.0000 0.2060; neighbours 10 O at 2.70–3.52 Å
Mn ×4 at 0.5000 0.7645 0.0000; neighbours 6 O at 2.12–2.21 Å
Mn ×2 at 0.5000 0.5000 0.5000; neighbours 6 O at 2.09–2.22 Å
V ×4 at 0.6208 0.0000 0.5923; neighbours 4 O at 1.68–1.74 Å
H ×4 at 0.6388 0.5000 0.2539; neighbours 1 O at 0.97 Å
O ×4 at 0.5724 0.5000 0.2170; neighbours 1 H at 0.97 Å, 3 Mn at 2.09–2.12 Å, 1 K at 3.42 Å
O ×4 at 0.5855 0.0000 0.2561; neighbours 1 V at 1.74 Å, 2 Mn at 2.17 Å, 1 K at 2.77 Å
O ×4 at 0.7638 0.5000 0.3175; neighbours 1 V at 1.68 Å, 4 K at 2.70–3.12 Å
O ×8 at 0.5847 0.2331 0.7217; neighbours 1 V at 1.74 Å, 2 Mn at 2.21 Å, 2 K at 2.76–3.52 Å
Volume 239.7 Å³ per formula unit, formation energy −2.166 eV/atom

---

K5Mo6H18NTe2O36
Space group Cc (No. 9), 272 atoms in the conventional cell
Cell: a = 18.908 Å, b = 10.330 Å, c = 19.740 Å, β = 115.85 °
K: neighbours 7 to 8 O at 2.63–3.47 Å
Te: neighbours 6 O at 1.89–1.95 Å
Mo: neighbours 6 O at 1.70–2.33 Å
H: neighbours 1 O at 0.96–0.99 Å
N: neighbours 1 O at 1.28 Å
O: neighbours 0 to 2 H at 0.96–0.99 Å, 0 to 2 K at 2.63–3.47 Å, 0 to 1 Te at 1.89–1.95 Å, 0 to 2 Mo at 1.70–2.33 Å, 0 to 1 N at 1.28 Å
Volume 867.5 Å³ per formula unit, formation energy −1.502 eV/atom